## Crystal structures (computed, ±5 kJ/mol per atom)

La4W7Al51
Space group P-3m1 (No. 164), 62 atoms in the conventional cell
Cell: a = 10.390 Å, c = 11.687 Å
La ×2 at 0.3333 0.6667 0.4220; neighbours 15 Al at 3.19–3.42 Å, 1 La at 3.84 Å, 3 W at 4.02 Å
La ×2 at 0.3333 0.6667 0.0936; neighbours 15 Al at 3.19–3.27 Å, 1 La at 3.84 Å
Al ×6 at 0.0930 0.9070 0.4028; neighbours 3 W at 2.72–3.25 Å, 8 Al at 2.76–2.98 Å
Al ×6 at 0.5772 0.4228 0.3427; neighbours 2 W at 2.56 Å, 8 Al at 2.68–2.86 Å, 1 La at 3.19 Å
Al ×6 at 0.1559 0.8441 0.0447; neighbours 8 Al at 2.67–2.99 Å, 1 W at 2.85 Å, 1 La at 3.24 Å
Al ×6 at 0.9088 0.0912 0.1697; neighbours 2 W at 2.48–2.57 Å, 8 Al at 2.74–2.94 Å
Al ×6 at 0.7575 0.2425 0.1411; neighbours 6 Al at 2.67–2.86 Å, 1 W at 2.72 Å, 1 La at 3.19 Å
Al ×3 at 0.5000 0.0000 0.0000; neighbours 2 La at 3.19 Å
Al ×12 at 0.0719 0.4018 0.2468; neighbours 6 Al at 2.68–2.98 Å, 1 W at 2.71 Å, 2 La at 3.27–3.42 Å
Al ×6 at 0.3678 0.0000 0.5000; neighbours 2 W at 2.65 Å, 5 Al at 2.68–2.76 Å, 2 La at 3.42 Å
W ×6 at 0.8310 0.1690 0.3447; neighbours 11 Al at 2.48–3.25 Å, 1 La at 4.02 Å
W ×1 at 0.0000 0.0000 0.0000; neighbours 12 Al at 2.57–2.85 Å
Volume 1092.5 Å³ per formula unit, formation energy -1314 kJ/mol

LaYAl4
Space group F-43m (No. 216), 24 atoms in the conventional cell
Cell: a = 7.989 Å
La ×4 at 0.7500 0.2500 0.7500; neighbours 12 Al at 3.31 Å, 4 Y at 3.46 Å
Y ×4 at 0.0000 0.0000 0.5000; neighbours 12 Al at 3.31 Å, 4 La at 3.46 Å
Al ×16 at 0.8749 0.3749 0.3749; neighbours 6 Al at 2.82 Å, 3 Y at 3.31 Å, 3 La at 3.31 Å
Volume 127.5 Å³ per formula unit, formation energy -312 kJ/mol
Same arrangement of atoms: MgCu4Sn, TmCu4Ag, GdNi4Au, UZrAl4

LaZnAl
Space group C2/m (No. 12), 12 atoms in the conventional cell
Cell: a = 10.769 Å, b = 4.651 Å, c = 7.702 Å, β = 134.09 °
La ×4 at 0.4621 0.0000 0.7090; neighbours 6 Zn at 3.14–3.47 Å, 6 Al at 3.20–3.44 Å, 8 La at 3.83–5.03 Å
Al ×4 at 0.3379 0.5000 0.8928; neighbours 1 Al at 2.63 Å, 3 Zn at 2.68–2.98 Å, 6 La at 3.20–3.44 Å
Zn ×4 at 0.1654 0.0000 0.7232; neighbours 3 Al at 2.68–2.98 Å, 1 Zn at 2.73 Å, 6 La at 3.14–3.47 Å
Volume 69.3 Å³ per formula unit, formation energy -134 kJ/mol

LiAl3
Space group Pm-3m (No. 221), 4 atoms in the conventional cell
Cell: a = 4.009 Å
Li ×1 at 0.5000 0.5000 0.5000; neighbours 12 Al at 2.83 Å
Al ×3 at 0.0000 0.0000 0.5000; neighbours 4 Li at 2.83 Å, 8 Al at 2.83 Å
Volume 64.4 Å³ per formula unit, formation energy -37 kJ/mol
Same arrangement of atoms: PuPb3, YPb3, CrZn3, LiPd3